Relaxed crystal structures (computed, ±0.04 eV/atom)

LiTm2Br5
Space group C2/c (No. 15), 32 atoms in the conventional cell
Cell: a = 16.146 Å, b = 6.855 Å, c = 7.521 Å, β = 95.78 °
Li ×4 at 0.7500 0.7500 0.0000; neighbours 6 Br at 2.64–2.75 Å
Tm ×8 at 0.8955 0.7749 0.4288; neighbours 8 Br at 2.91–3.33 Å
Br ×4 at 0.0000 0.9310 0.7500; neighbours 4 Tm at 3.00–3.03 Å
Br ×8 at 0.7808 0.9265 0.6853; neighbours 2 Li at 2.64–2.75 Å, 3 Tm at 2.99–3.21 Å
Br ×8 at 0.5911 0.8796 0.9280; neighbours 1 Li at 2.72 Å, 3 Tm at 2.91–3.33 Å
Volume 207.0 Å³ per formula unit, formation energy -1.998 eV/atom

Li2UBr6
Space group C2 (No. 5), 54 atoms in the conventional cell
Cell: a = 6.893 Å, b = 36.927 Å, c = 6.919 Å, β = 105.71 °
Li ×4 at 0.3515 0.1698 0.1342; neighbours 4 Br at 2.45–2.65 Å
Li ×4 at 0.8616 0.3337 0.1487; neighbours 4 Br at 2.44–2.62 Å
Li ×4 at 0.4379 0.4971 0.2163; neighbours 4 Br at 2.53–2.56 Å
U ×2 at 0.0000 0.2266 0.5000; neighbours 6 Br at 2.74–2.86 Å
U ×2 at 0.5000 0.3880 0.5000; neighbours 6 Br at 2.73–2.87 Å
U ×2 at 0.5000 0.0563 0.0000; neighbours 6 Br at 2.70–2.85 Å
Br ×4 at 0.2808 0.0019 0.1437; neighbours 2 Li at 2.54 Å, 1 U at 2.85 Å
Br ×4 at 0.7473 0.1726 0.2630; neighbours 2 Li at 2.63–2.65 Å, 1 U at 2.86 Å
Br ×4 at 0.2317 0.0481 0.6378; neighbours 1 Li at 2.56 Å, 1 U at 2.70 Å
Br ×4 at 0.2495 0.3352 0.2444; neighbours 2 Li at 2.58–2.62 Å, 1 U at 2.87 Å
Br ×4 at 0.7630 0.2276 0.7609; neighbours 1 Li at 2.45 Å, 1 U at 2.74 Å
Br ×4 at 0.7163 0.1048 0.8358; neighbours 1 Li at 2.46 Å, 1 U at 2.77 Å
Br ×4 at 0.2590 0.3916 0.7570; neighbours 1 Li at 2.44 Å, 1 U at 2.75 Å
Br ×4 at 0.2554 0.2770 0.7301; neighbours 1 Li at 2.47 Å, 1 U at 2.75 Å
Br ×4 at 0.7421 0.4410 0.7138; neighbours 1 Li at 2.53 Å, 1 U at 2.73 Å
Volume 282.5 Å³ per formula unit, formation energy -1.645 eV/atom

Li2ZnBr4
Space group Pnma (No. 62), 28 atoms in the conventional cell
Cell: a = 13.398 Å, b = 7.757 Å, c = 6.407 Å
Li ×4 at 0.5000 0.5000 0.0000; neighbours 6 Br at 2.67–2.74 Å
Li ×4 at 0.2337 0.2500 0.0012; neighbours 6 Br at 2.65–2.82 Å
Zn ×4 at 0.4125 0.2500 0.5887; neighbours 4 Br at 2.37–2.43 Å
Br ×4 at 0.4110 0.2500 0.2183; neighbours 1 Zn at 2.37 Å, 3 Li at 2.67–2.75 Å
Br ×4 at 0.0764 0.2500 0.7500; neighbours 1 Zn at 2.43 Å, 3 Li at 2.65–2.72 Å
Br ×8 at 0.3331 0.4952 0.7522; neighbours 1 Zn at 2.42 Å, 3 Li at 2.70–2.82 Å
Volume 166.5 Å³ per formula unit, formation energy -1.495 eV/atom


Median bond lengths in relaxed crystals

| bond | neighbours | average length, median (Å) | average length, middle 80% (Å) | crystals | example |
| --- | --- | --- | --- | --- | --- |
| Li–Br | 4 | 2.51 | 2.46–2.54 | 13 | Cs3LiBr4 |
| Li–Br | 5 | 2.66 | 2.58–2.68 | 5 | CsLiBr2 |
| Li–Br | 6 | 2.70 | 2.65–2.75 | 61 | Li2UBr6 |


Mixtures of solids and their lowest-energy products at 0 K

MgBr2 + YBr3: no products of lower energy found
WBr4 + BeBr2: no products of lower energy found
Ta3N5 + GdN: no products of lower energy found
28 BiI3 + 21 Ti → Bi9I2 + 19 BiI + 21 TiI3   -4408 ± 80 kJ/mol
PbS + CdS: no products of lower energy found
Y2O3 + CO2: no products of lower energy found
TbCl3 + Mo: no products of lower energy found
Er2O3 + Sb2O5 → 2 ErSbO4   -239 ± 19 kJ/mol


MgBr2 + AlBr3: no products of lower energy found
20 As2O3 + 24 V → 30 As + 3 V3O5 + 5 V3As2O9   −6954 ± 80 kJ/mol
Ce2O3 + Mn: no products of lower energy found
TcBr4 + FeBr3: no products of lower energy found
Li2O + Pm2O3: no products of lower energy found
In2S3 + TiS2: no products of lower energy found
CsBr + IrBr3: no products of lower energy found
AgBr + AlBr3: no products of lower energy found